CuPbLuSe3 polymorphs (computed, ±4 kJ/mol)

a) Cmcm, 137.1 Å³ per formula unit, relative energy 0.3 kJ/mol
   Lu: 6 Se at 2.79–2.80 Å
   Cu: 4 Se at 2.45–2.48 Å
   Pb: 8 Se at 3.09–3.55 Å
   Se: 1 Cu at 2.45 Å, 2 Lu at 2.80 Å, 3 Pb at 3.12–3.55 Å
   Se: 2 Cu at 2.48 Å, 2 Lu at 2.79 Å, 2 Pb at 3.09 Å
b) Pnma, 137.3 Å³ per formula unit, relative energy 0.0 kJ/mol
   Lu: 6 Se at 2.79–2.82 Å
   Cu: 4 Se at 2.43–2.48 Å
   Pb: 7 Se at 3.09–3.26 Å
   Se: 2 Cu at 2.48 Å, 2 Lu at 2.79 Å, 2 Pb at 3.09 Å
   Se: 1 Cu at 2.46 Å, 2 Lu at 2.82 Å, 3 Pb at 3.11–3.26 Å
   Se: 1 Cu at 2.43 Å, 2 Lu at 2.79 Å, 2 Pb at 3.14 Å

* * *

CuPbSO6 polymorphs (±1.4 kcal/mol)

1) P2_1/m, 112.7 Å³ per formula unit, relative energy 8.9 kcal/mol; a = 4.409 Å, b = 5.439 Å, c = 9.537 Å, β = 99.6 °
   Cu: 4 O at 1.83 Å
   Pb: 8 O at 2.44–2.98 Å
   S: 4 O at 1.47–1.49 Å
   O: 0 to 1 S at 1.47–1.49 Å, 0 to 3 Pb at 2.44–2.98 Å, 0 to 2 Cu at 1.83 Å

2) P-1, 118.5 Å³ per formula unit, relative energy 0.0 kcal/mol; a = 4.448 Å, b = 5.887 Å, c = 9.250 Å, α = 84.5 °, β = 80.4 °, γ = 84.8 °
   Cu: 6 O at 1.93–2.41 Å
   Pb: 8 O at 2.31–3.06 Å
   S: 4 O at 1.45–1.49 Å
   O: 0 to 1 S at 1.45–1.49 Å, 1 to 2 Pb at 2.31–3.06 Å, 0 to 2 Cu at 1.93–2.41 Å, 0 to 1 O at 1.52 Å

* * *

CuPbYS3 polymorphs (±4 kJ/mol)

1) Cmcm, 126.3 Å³ per formula unit, relative energy 1.0 kJ/mol
   Y: 6 S at 2.72 Å
   Cu: 4 S at 2.33–2.39 Å
   Pb: 8 S at 2.97–3.51 Å
   S: 2 Cu at 2.39 Å, 2 Y at 2.72 Å, 2 Pb at 2.97 Å
   S: 1 Cu at 2.33 Å, 2 Y at 2.73 Å, 3 Pb at 3.03–3.51 Å

2) Pnma, 126.7 Å³ per formula unit, relative energy 0.0 kJ/mol
   Y: 6 S at 2.70–2.75 Å
   Cu: 4 S at 2.32–2.39 Å
   Pb: 7 S at 2.98–3.09 Å
   S: 2 Cu at 2.39 Å, 2 Y at 2.73 Å, 2 Pb at 2.98 Å
   S: 1 Cu at 2.34 Å, 2 Y at 2.75 Å, 3 Pb at 3.03–3.09 Å
   S: 1 Cu at 2.32 Å, 2 Y at 2.70 Å, 2 Pb at 3.07 Å

* * *

CuPdO2 polymorphs (±3 kJ/mol)

a) Pmna, 45.6 Å³ per formula unit, relative energy 0.0 kJ/mol
   Cu: 4 O at 1.94 Å
   Pd: 4 O at 2.00 Å
   O: 2 Cu at 1.94 Å, 2 Pd at 2.00 Å

b) Pmmm, 46.0 Å³ per formula unit, relative energy 21.0 kJ/mol
   Cu: 4 O at 1.93 Å
   Pd: 4 O at 2.02 Å
   O: 2 Cu at 1.93 Å, 2 Pd at 2.02 Å

* * *

CuPr2O4 polymorphs (±5 kJ/mol)

1) I4/mmm, 93.4 Å³ per formula unit, relative energy 0.0 kJ/mol
   Pr: 8 O at 2.33–2.65 Å
   Cu: 4 O at 1.97 Å
   O: 4 Pr at 2.33 Å
   O: 2 Cu at 1.97 Å, 4 Pr at 2.65 Å

2) I4/mmm, 89.4 Å³ per formula unit, relative energy 56.2 kJ/mol
   Pr: 9 O at 2.25–2.71 Å
   Cu: 6 O at 1.87–2.37 Å
   O: 5 Pr at 2.25–2.71 Å, 1 Cu at 2.37 Å
   O: 2 Cu at 1.87 Å, 4 Pr at 2.57 Å

3) Cmce, 91.0 Å³ per formula unit, relative energy 48.4 kJ/mol
   Pr: 9 O at 2.26–3.23 Å
   Cu: 6 O at 1.90–2.40 Å
   O: 5 Pr at 2.26–3.23 Å, 1 Cu at 2.40 Å
   O: 2 Cu at 1.90 Å, 4 Pr at 2.50–2.68 Å

* * *

CuS polymorphs (±0.3 kcal/mol)

A) Cmcm, 33.6 Å³ per formula unit, relative energy 0.0 kcal/mol; a = 3.780 Å, b = 6.555 Å, c = 16.282 Å
   Cu (0.500, 0.333, 0.607): 4 S at 2.29–2.33 Å
   Cu (0.500, 0.331, 0.250): 3 S at 2.18 Å
   S (0.000, 0.500, 0.564): 1 S at 2.07 Å, 3 Cu at 2.29 Å
   S (0.500, 0.336, 0.750): 5 Cu at 2.18–2.33 Å

B) Fm-3m, 28.5 Å³ per formula unit, relative energy 5.8 kcal/mol; a = 4.851 Å
   Cu (0.000, 0.000, 0.000): 6 S at 2.43 Å
   S (0.000, 0.000, 0.500): 6 Cu at 2.43 Å

C) P6_3/mmc, 33.6 Å³ per formula unit, relative energy 0.0 kcal/mol; a = 3.783 Å, c = 16.277 Å
   Cu (0.333, 0.667, 0.393): 4 S at 2.29–2.33 Å
   Cu (0.667, 0.333, 0.250): 3 S at 2.18 Å
   S (0.000, 0.000, 0.436): 1 S at 2.07 Å, 3 Cu at 2.29 Å
   S (0.667, 0.333, 0.750): 5 Cu at 2.18–2.33 Å